## Crystal structure (computed, ±1.2 kcal/mol per atom)

### RbMg14Bi
Space group P-6m2 (No. 187), 16 atoms in the conventional cell
Cell: a = 6.618 Å, c = 10.655 Å
Rb ×1 at 0.0000 0.0000 0.0000; neighbours 12 Mg at 3.31–3.44 Å
Mg ×3 at 0.0097 0.5048 0.0000; neighbours 10 Mg at 3.21–3.41 Å, 2 Rb at 3.31 Å
Mg ×3 at 0.9883 0.4942 0.5000; neighbours 10 Mg at 3.16–3.42 Å, 2 Bi at 3.31 Å
Mg ×6 at 0.1744 0.8256 0.2632; neighbours 10 Mg at 3.16–3.46 Å, 1 Bi at 3.22 Å, 1 Rb at 3.44 Å
Mg ×2 at 0.6667 0.3333 0.2433; neighbours 12 Mg at 3.25–3.32 Å
Bi ×1 at 0.0000 0.0000 0.5000; neighbours 12 Mg at 3.22–3.31 Å
Volume 404.2 Å³ per formula unit, formation energy 41 kcal/mol
Same arrangement of atoms: NaMg14Cu, NaMg14Zn, BaMg14Ti, Mg14ZrAl